## Relaxed crystal structures (calculated, from a machine-learned potential, ±0.05 eV per atom)

AsI5F6
Space group C2/c (No. 15), 48 atoms in the conventional cell
Cell: a = 10.404 Å, b = 18.260 Å, c = 8.153 Å, β = 128.35 °
As ×4 at 0.5000 0.3430 0.7500; neighbours 6 F at 1.72–1.73 Å
I ×8 at 0.9193 0.3606 0.4434; neighbours 2 I at 2.67–2.90 Å
I ×4 at 0.2500 0.2500 0.0000; neighbours 2 I at 2.90 Å
I ×8 at 0.2416 0.5260 0.5535; neighbours 1 I at 2.67 Å
F ×8 at 0.5604 0.5893 0.4344; neighbours 1 As at 1.73 Å
F ×8 at 0.5586 0.7236 0.4345; neighbours 1 As at 1.73 Å
F ×8 at 0.6934 0.3440 0.8207; neighbours 1 As at 1.72 Å
Volume 303.7 Å³ per formula unit, formation energy -15.95 eV per formula unit

---

HgMn2C10O10
Space group P-1 (No. 2), 23 atoms in the conventional cell
Cell: a = 6.172 Å, b = 6.187 Å, c = 9.311 Å, α = 96.70 °, β = 90.22 °, γ = 98.14 °
Mn ×2 at 0.8683 0.1850 0.2435; neighbours 5 C at 1.83–1.85 Å, 1 Hg at 2.60 Å
Hg ×1 at 0.0000 0.0000 0.0000; neighbours 2 Mn at 2.60 Å
C ×2 at 0.0291 0.4359 0.1891; neighbours 1 O at 1.15 Å, 1 Mn at 1.84 Å
C ×2 at 0.6344 0.2333 0.1333; neighbours 1 O at 1.14 Å, 1 Mn at 1.85 Å
C ×2 at 0.2244 0.6803 0.5873; neighbours 1 O at 1.14 Å, 1 Mn at 1.83 Å
C ×2 at 0.7262 0.9052 0.2622; neighbours 1 O at 1.14 Å, 1 Mn at 1.85 Å
C ×2 at 0.1196 0.1115 0.3224; neighbours 1 O at 1.14 Å, 1 Mn at 1.85 Å
O ×2 at 0.4880 0.2629 0.0662; neighbours 1 C at 1.14 Å
O ×2 at 0.1267 0.5931 0.1556; neighbours 1 C at 1.15 Å
O ×2 at 0.3598 0.2678 0.7264; neighbours 1 C at 1.14 Å
O ×2 at 0.2742 0.0664 0.3726; neighbours 1 C at 1.14 Å
O ×2 at 0.7209 0.4078 0.5183; neighbours 1 C at 1.14 Å
Volume 349.4 Å³ per formula unit, formation energy -18.20 eV per formula unit

---

Mg6ZrBi
Space group Amm2 (No. 38), 16 atoms in the conventional cell
Cell: a = 5.237 Å, b = 6.158 Å, c = 11.297 Å
Mg ×4 at 0.5000 0.2472 0.4197; neighbours 8 Mg at 3.04–3.19 Å, 2 Zr at 3.20–3.24 Å, 2 Bi at 3.22 Å
Mg ×4 at 0.0000 0.7599 0.0770; neighbours 8 Mg at 2.96–3.33 Å, 2 Zr at 3.19 Å, 2 Bi at 3.25 Å
Mg ×2 at 0.0000 0.0000 0.3299; neighbours 10 Mg at 3.08–3.22 Å, 2 Zr at 3.18 Å
Mg ×2 at 0.0000 0.5000 0.3355; neighbours 10 Mg at 3.08–3.33 Å, 2 Bi at 3.21 Å
Zr ×2 at 0.5000 0.0000 0.1708; neighbours 2 Bi at 3.08 Å, 10 Mg at 3.18–3.24 Å
Bi ×2 at 0.5000 0.5000 0.1705; neighbours 2 Zr at 3.08 Å, 10 Mg at 3.21–3.25 Å
Volume 182.2 Å³ per formula unit, formation energy -0.18 eV per formula unit

---

Li8Ni9FeO20
Space group P1 (No. 1), 38 atoms in the conventional cell
Cell: a = 6.367 Å, b = 7.521 Å, c = 7.527 Å, α = 67.41 °, β = 88.70 °, γ = 89.00 °
Li ×1 at 0.4989 0.4995 0.4984; neighbours 6 O at 2.00–2.13 Å
Li ×1 at 0.0005 0.4963 0.0053; neighbours 6 O at 2.05–2.14 Å
Li ×1 at 0.6875 0.2853 0.3082; neighbours 6 O at 2.04–2.22 Å
Li ×1 at 0.2118 0.2869 0.7913; neighbours 6 O at 2.01–2.21 Å
Li ×1 at 0.8995 0.1019 0.0990; neighbours 6 O at 2.00–2.15 Å
Li ×1 at 0.1048 0.9025 0.8983; neighbours 6 O at 1.99–2.14 Å
Li ×1 at 0.7879 0.7103 0.2131; neighbours 6 O at 2.00–2.24 Å
Li ×1 at 0.3115 0.7127 0.6879; neighbours 6 O at 2.03–2.20 Å
Fe ×1 at 0.9979 0.0063 0.4940; neighbours 6 O at 1.85–2.16 Å
Ni ×1 at 0.0988 0.4057 0.3981; neighbours 6 O at 1.88–2.12 Å
Ni ×1 at 0.9003 0.5987 0.6038; neighbours 6 O at 1.87–2.13 Å
Ni ×1 at 0.6029 0.3975 0.9025; neighbours 6 O at 1.85–1.90 Å
Ni ×1 at 0.3016 0.1991 0.2012; neighbours 6 O at 2.00–2.10 Å
Ni ×1 at 0.7985 0.2000 0.7008; neighbours 6 O at 1.87–2.09 Å
Ni ×1 at 0.5005 0.9990 0.9973; neighbours 6 O at 1.86–2.10 Å
Ni ×1 at 0.2011 0.8028 0.2954; neighbours 6 O at 1.88–2.10 Å
Ni ×1 at 0.6988 0.7949 0.8036; neighbours 6 O at 1.88–2.11 Å
Ni ×1 at 0.3997 0.5991 0.1010; neighbours 6 O at 1.85–1.89 Å
O ×1 at 0.1790 0.5481 0.5434; neighbours 3 Ni at 1.88–2.10 Å, 3 Li at 2.11–2.14 Å
O ×1 at 0.8204 0.4578 0.4594; neighbours 3 Ni at 1.87–2.09 Å, 3 Li at 2.09–2.22 Å
O ×1 at 0.6764 0.5390 0.0522; neighbours 3 Ni at 1.87–2.11 Å, 3 Li at 2.13–2.21 Å
O ×1 at 0.3815 0.3792 0.3271; neighbours 3 Ni at 1.87–2.01 Å, 2 Li at 2.00–2.08 Å
O ×1 at 0.3256 0.4541 0.9552; neighbours 3 Ni at 1.88–2.10 Å, 3 Li at 2.14–2.21 Å
O ×1 at 0.0045 0.2617 0.2596; neighbours 2 Ni at 1.88–2.02 Å, 3 Li at 2.05–2.13 Å, 1 Fe at 2.05 Å
O ×1 at 0.8798 0.3445 0.8472; neighbours 3 Ni at 1.87–2.08 Å, 3 Li at 2.07–2.21 Å
O ×1 at 0.7267 0.0517 0.5595; neighbours 1 Fe at 1.85 Å, 2 Ni at 1.88–2.10 Å, 1 Li at 2.04 Å
O ×1 at 0.5949 0.1664 0.1149; neighbours 3 Ni at 1.86–2.01 Å, 2 Li at 2.00–2.08 Å
O ×1 at 0.5236 0.2605 0.7569; neighbours 3 Ni at 1.85–2.10 Å, 2 Li at 2.01–2.09 Å
O ×1 at 0.2686 0.9469 0.4414; neighbours 1 Fe at 1.85 Å, 2 Ni at 1.88–2.07 Å, 1 Li at 2.03 Å
O ×1 at 0.2220 0.0473 0.0455; neighbours 3 Ni at 1.86–2.07 Å, 3 Li at 1.99–2.15 Å
O ×1 at 0.9242 0.8570 0.3529; neighbours 2 Ni at 1.88–2.13 Å, 1 Fe at 1.89 Å, 2 Li at 2.01–2.09 Å
O ×1 at 0.0742 0.1453 0.6450; neighbours 2 Ni at 1.87–2.12 Å, 1 Fe at 1.89 Å, 2 Li at 2.02–2.08 Å
O ×1 at 0.7774 0.9426 0.9435; neighbours 3 Ni at 1.88–2.09 Å, 3 Li at 2.11–2.14 Å
O ×1 at 0.4782 0.7433 0.2400; neighbours 3 Ni at 1.85–2.09 Å, 2 Li at 2.00–2.10 Å
O ×1 at 0.4200 0.8266 0.8773; neighbours 3 Ni at 1.89–1.93 Å, 2 Li at 2.06–2.10 Å
O ×1 at 0.1227 0.6567 0.1508; neighbours 3 Ni at 1.87–2.09 Å, 3 Li at 2.08–2.24 Å
O ×1 at 0.9788 0.7431 0.7476; neighbours 2 Ni at 1.88 Å, 3 Li at 2.11–2.18 Å, 1 Fe at 2.16 Å
O ×1 at 0.6191 0.6297 0.6813; neighbours 3 Ni at 1.89–1.91 Å, 2 Li at 2.05–2.13 Å
Volume 332.7 Å³ per formula unit, formation energy -56.15 eV per formula unit